Mg14TiCu polymorphs (computed, ±7 meV/atom)

1) P-6m2, 339.1 Å³ per formula unit, relative energy 0 meV/atom; a = 6.277 Å, c = 9.937 Å
   Mg: 10 to 12 Mg at 3.01–3.27 Å, 0 to 2 Cu at 2.99–3.14 Å, 0 to 2 Ti at 3.07–3.14 Å
   Ti: 12 Mg at 3.07–3.14 Å
   Cu: 12 Mg at 2.99–3.14 Å

2) Amm2, 339.4 Å³ per formula unit, relative energy 4 meV/atom; a = 9.959 Å, b = 6.233 Å, c = 10.934 Å
   Mg: 8 to 12 Mg at 2.96–3.25 Å, 0 to 2 Cu at 2.93–3.30 Å, 0 to 2 Ti at 2.98–3.19 Å
   Ti: 10 Mg at 2.98–3.19 Å, 2 Cu at 3.12 Å
   Cu: 10 Mg at 2.93–3.30 Å, 2 Ti at 3.12 Å

---

Mg14TiFe polymorphs

1) Amm2, 339.0 Å³ per formula unit, relative energy 0 meV/atom; a = 10.018 Å, b = 6.178 Å, c = 10.955 Å
   Mg: 8 to 12 Mg at 2.98–3.24 Å, 0 to 2 Ti at 2.99–3.19 Å, 0 to 2 Fe at 2.93–3.18 Å
   Ti: 10 Mg at 2.99–3.19 Å, 2 Fe at 3.09 Å
   Fe: 10 Mg at 2.93–3.18 Å, 2 Ti at 3.09 Å
2) P-6m2, 339.2 Å³ per formula unit, relative energy 13 meV/atom; a = 6.277 Å, c = 9.941 Å
   Mg: 10 to 12 Mg at 3.01–3.27 Å, 0 to 2 Fe at 3.00–3.14 Å, 0 to 2 Ti at 3.07–3.14 Å
   Ti: 12 Mg at 3.07–3.14 Å
   Fe: 12 Mg at 3.00–3.14 Å

---

Mg14TiMn polymorphs (±10 kJ/mol)

A) P-6m2, 346.6 Å³ per formula unit, energy above the lowest 9.3 kJ/mol
   Mg: 10 to 12 Mg at 3.06–3.25 Å, 0 to 2 Mn at 3.08–3.16 Å, 0 to 2 Ti at 3.06–3.16 Å
   Ti: 12 Mg at 3.06–3.16 Å
   Mn: 12 Mg at 3.08–3.16 Å

B) Amm2, 346.4 Å³ per formula unit, energy above the lowest 0.0 kJ/mol
   Mg: 8 to 12 Mg at 3.05–3.22 Å, 0 to 2 Mn at 3.03–3.19 Å, 0 to 2 Ti at 3.03–3.18 Å
   Ti: 10 Mg at 3.03–3.18 Å, 2 Mn at 3.13 Å
   Mn: 10 Mg at 3.03–3.19 Å, 2 Ti at 3.13 Å

---

Mg14TiNb polymorphs

A) P-6m2, 343.4 Å³ per formula unit, relative energy 35.0 kJ/mol; a = 6.311 Å, c = 9.956 Å
   Mg: 10 to 12 Mg at 3.03–3.28 Å, 0 to 2 Ti at 3.06–3.16 Å, 0 to 2 Nb at 3.02–3.16 Å
   Ti: 12 Mg at 3.06–3.16 Å
   Nb: 12 Mg at 3.02–3.16 Å

B) Amm2, 344.2 Å³ per formula unit, relative energy 0.0 kJ/mol; a = 10.108 Å, b = 6.122 Å, c = 11.124 Å
   Mg: 8 to 12 Mg at 3.02–3.26 Å, 0 to 2 Ti at 3.02–3.19 Å, 0 to 2 Nb at 2.99–3.18 Å
   Ti: 10 Mg at 3.02–3.19 Å, 2 Nb at 3.06 Å
   Nb: 10 Mg at 2.99–3.18 Å, 2 Ti at 3.06 Å